Relaxed crystal structures (calculated, from a machine-learned potential, ±0.03 eV per atom)

Na7Mg2Hf2SiP5O24
Space group P1 (No. 1), 123 atoms in the conventional cell
Cell: a = 8.944 Å, b = 8.946 Å, c = 21.724 Å, α = 89.91 °, β = 89.70 °, γ = 60.08 °
Na: neighbours 6 to 8 O at 2.29–3.05 Å
Hf: neighbours 6 O at 1.95–2.18 Å
Mg: neighbours 6 O at 1.96–2.24 Å
Si: neighbours 4 O at 1.58–1.66 Å
P: neighbours 4 O at 1.49–1.58 Å
O: neighbours 0 to 1 P at 1.49–1.58 Å, 0 to 1 Hf at 1.95–2.18 Å, 1 to 3 Na at 2.29–3.05 Å, 0 to 1 Si at 1.58–1.66 Å, 0 to 1 Mg at 1.96–2.24 Å
Volume 502.1 Å³ per formula unit, formation energy -118.00 eV per formula unit

---

Ca4Y2Al7Cr2SiO24
Space group P1 (No. 1), 80 atoms in the conventional cell
Cell: a = 10.367 Å, b = 10.383 Å, c = 10.390 Å, α = 109.42 °, β = 109.62 °, γ = 109.19 °
Ca: neighbours 8 O at 2.28–2.62 Å
Y: neighbours 8 O at 2.25–2.53 Å
Al: neighbours 4 to 6 O at 1.73–2.01 Å
Cr: neighbours 6 O at 1.80–2.03 Å
Si: neighbours 4 O at 1.63–1.66 Å
O: neighbours 0 to 2 Al at 1.73–2.01 Å, 0 to 2 Y at 2.25–2.53 Å, 0 to 2 Ca at 2.28–2.62 Å, 0 to 1 Si at 1.63–1.66 Å, 0 to 1 Cr at 1.80–2.03 Å
Volume 431.4 Å³ per formula unit, formation energy -131.15 eV per formula unit

---

FePO4
Space group Cmcm (No. 63), 24 atoms in the conventional cell
Cell: a = 5.207 Å, b = 7.751 Å, c = 6.284 Å
Fe ×4 at 0.0000 0.5000 0.5000; neighbours 6 O at 1.91–2.08 Å
P ×4 at 0.0000 0.1502 0.2500; neighbours 4 O at 1.51–1.56 Å
O ×8 at 0.0000 0.2572 0.4508; neighbours 1 P at 1.51 Å, 1 Fe at 1.91 Å
O ×8 at 0.7568 0.0325 0.2500; neighbours 1 P at 1.56 Å, 2 Fe at 2.08 Å
Volume 63.4 Å³ per formula unit, formation energy -13.30 eV per formula unit

* * *

Relaxed crystal structures (±0.05 eV/atom)

### CaNiBiO5
Space group P1 (No. 1), 64 atoms in the conventional cell
Cell: a = 5.497 Å, b = 10.843 Å, c = 13.988 Å, α = 89.86 °, β = 89.98 °, γ = 87.83 °
Ca: neighbours 7 O at 2.28–2.54 Å
Ni: neighbours 5 O at 1.71–1.97 Å
Bi: neighbours 4 to 6 O at 2.06–2.92 Å
O: neighbours 0 to 2 Ni at 1.71–1.97 Å, 0 to 2 Bi at 2.06–2.92 Å, 0 to 2 Ca at 2.28–2.54 Å
Volume 104.1 Å³ per formula unit, formation energy −1.384 eV/atom

### Li3MnVH2P2O10
Space group P1 (No. 1), 19 atoms in the conventional cell
Cell: a = 5.211 Å, b = 5.360 Å, c = 7.451 Å, α = 106.35 °, β = 109.03 °, γ = 96.40 °
Li ×1 at 0.5156 0.1595 0.8641; neighbours 6 O at 1.97–2.38 Å
Li ×1 at 0.7402 0.3891 0.6778; neighbours 4 O at 1.95–2.07 Å
Li ×1 at 0.2091 0.5784 0.1519; neighbours 5 O at 1.93–2.38 Å
Mn ×1 at 0.0044 0.9933 0.0104; neighbours 6 O at 2.09–2.24 Å
V ×1 at 0.0058 0.0000 0.5025; neighbours 6 O at 1.95–2.13 Å
P ×1 at 0.6844 0.3821 0.2491; neighbours 4 O at 1.53–1.55 Å
P ×1 at 0.3235 0.6344 0.7823; neighbours 4 O at 1.51–1.56 Å
H ×1 at 0.3588 0.0403 0.3525; neighbours 1 O at 0.97 Å
H ×1 at 0.6631 0.9114 0.6348; neighbours 1 O at 0.97 Å
O ×1 at 0.8271 0.0554 0.7132; neighbours 1 H at 0.97 Å, 2 Li at 1.96–2.29 Å, 1 V at 2.04 Å, 1 Mn at 2.24 Å
O ×1 at 0.7487 0.2357 0.4053; neighbours 1 P at 1.55 Å, 1 Li at 1.98 Å, 1 V at 2.04 Å
O ×1 at 0.3361 0.3457 0.6707; neighbours 1 P at 1.56 Å, 2 Li at 2.02–2.07 Å, 1 V at 2.13 Å
O ×1 at 0.3870 0.2618 0.0899; neighbours 1 P at 1.54 Å, 2 Li at 1.97–2.03 Å, 1 Mn at 2.12 Å
O ×1 at 0.8802 0.3507 0.1341; neighbours 1 P at 1.53 Å, 2 Li at 1.93–2.15 Å, 1 Mn at 2.15 Å
O ×1 at 0.0957 0.6214 0.8699; neighbours 1 P at 1.53 Å, 2 Li at 1.95–2.08 Å, 1 Mn at 2.16 Å
O ×1 at 0.6080 0.7713 0.9436; neighbours 1 P at 1.51 Å, 1 Mn at 2.09 Å, 1 Li at 2.38 Å
O ×1 at 0.6921 0.6729 0.3558; neighbours 1 P at 1.53 Å, 1 V at 2.01 Å, 1 Li at 2.38 Å
O ×1 at 0.2616 0.8031 0.6419; neighbours 1 P at 1.55 Å, 1 V at 2.00 Å, 1 Li at 2.09 Å
O ×1 at 0.1688 0.9362 0.2973; neighbours 1 H at 0.97 Å, 1 V at 1.95 Å, 1 Li at 1.99 Å, 1 Mn at 2.15 Å
Volume 184.0 Å³ per formula unit, formation energy −2.360 eV/atom

### KHoO2
Space group R-3m (No. 166), 12 atoms in the conventional cell
Cell: a = 3.438 Å, c = 18.478 Å
K ×3 at 0.6667 0.3333 0.3333; neighbours 6 O at 2.77 Å
Ho ×3 at 0.3333 0.6667 0.1667; neighbours 6 O at 2.29 Å
O ×6 at 0.6667 0.3333 0.1047; neighbours 3 Ho at 2.29 Å, 3 K at 2.77 Å
Volume 63.0 Å³ per formula unit, formation energy −3.077 eV/atom